## Relaxed crystal structures (computed, machine-learned potential, ±0.05 eV per atom)

MgSb2O4
Space group C2/m (No. 12), 14 atoms in the conventional cell
Cell: a = 15.274 Å, b = 3.206 Å, c = 4.806 Å, β = 108.24 °
Mg ×2 at 0.5000 0.5000 0.0000; neighbours 6 O at 2.08–2.11 Å
Sb ×4 at 0.3495 0.0000 0.3334; neighbours 3 O at 1.88–2.00 Å
O ×4 at 0.0686 0.5000 0.8886; neighbours 1 Sb at 1.88 Å, 2 Mg at 2.08 Å
O ×4 at 0.4027 0.5000 0.5765; neighbours 2 Sb at 2.00 Å, 1 Mg at 2.11 Å
Volume 111.8 Å³ per formula unit, formation energy -12.90 eV per formula unit

PbPt2O4
Space group P-1 (No. 2), 14 atoms in the conventional cell
Cell: a = 5.684 Å, b = 5.895 Å, c = 6.857 Å, α = 71.30 °, β = 65.79 °, γ = 64.52 °
Pt ×1 at 0.5000 0.5000 0.5000; neighbours 4 O at 1.90–2.00 Å
Pt ×1 at 0.0000 0.0000 0.5000; neighbours 2 O at 1.90 Å
Pt ×1 at 0.5000 0.5000 0.0000; neighbours 6 O at 1.97–2.00 Å
Pt ×1 at 0.0000 0.5000 0.5000; neighbours 2 O at 1.99 Å
Pb ×2 at 0.1521 0.1563 0.0602; neighbours 6 O at 2.18–2.97 Å
O ×2 at 0.3166 0.4713 0.8211; neighbours 2 Pt at 1.99 Å, 2 Pb at 2.30–2.63 Å
O ×2 at 0.5284 0.1420 0.1221; neighbours 1 Pt at 1.97 Å, 2 Pb at 2.18–2.31 Å
O ×2 at 0.6246 0.1409 0.5155; neighbours 2 Pt at 1.90 Å
O ×2 at 0.1087 0.6414 0.1847; neighbours 2 Pt at 1.99–2.00 Å, 2 Pb at 2.38–2.97 Å
Volume 93.1 Å³ per formula unit, formation energy -2.99 eV per formula unit

ScRhSi2
Space group Pnma (No. 62), 16 atoms in the conventional cell
Cell: a = 6.275 Å, b = 4.007 Å, c = 9.499 Å
Sc ×4 at 0.2387 0.2500 0.1825; neighbours 9 Si at 2.75–3.50 Å, 5 Rh at 2.84–3.09 Å, 4 Sc at 3.39–4.01 Å
Si ×4 at 0.2321 0.2500 0.4724; neighbours 3 Rh at 2.41–2.51 Å, 3 Si at 2.47–2.64 Å, 5 Sc at 2.75–3.50 Å
Si ×4 at 0.9564 0.2500 0.6587; neighbours 2 Rh at 2.41–2.44 Å, 3 Si at 2.47–2.64 Å, 4 Sc at 2.78 Å
Rh ×4 at 0.9163 0.7500 0.0989; neighbours 5 Si at 2.41–2.51 Å, 5 Sc at 2.84–3.09 Å, 2 Rh at 2.94 Å
Volume 59.7 Å³ per formula unit, formation energy -3.67 eV per formula unit